Crystal structure (calculated, machine-learned potential, ±0.7 kcal/mol per atom)

C20Cl3
Space group C2/c (No. 15), 368 atoms in the conventional cell
Cell: a = 20.960 Å, b = 11.129 Å, c = 21.377 Å, β = 106.24 °
C ×8; neighbours 3 C at 1.40–1.53 Å
C ×8; neighbours 3 C at 1.51–1.53 Å, 1 Cl at 1.81 Å
C ×8; neighbours 3 C at 1.37–1.51 Å
C ×8; neighbours 3 C at 1.37–1.46 Å
C ×8; neighbours 3 C at 1.38–1.46 Å
C ×8; neighbours 3 C at 1.40–1.46 Å
C ×8; neighbours 3 C at 1.51–1.53 Å, 1 Cl at 1.81 Å
C ×8; neighbours 3 C at 1.40–1.43 Å
C ×8; neighbours 3 C at 1.36–1.50 Å
C ×8; neighbours 3 C at 1.40–1.42 Å
C ×8; neighbours 3 C at 1.50–1.53 Å, 1 Cl at 1.80 Å
C ×8; neighbours 3 C at 1.40–1.51 Å
C ×8; neighbours 3 C at 1.36–1.50 Å
C ×8; neighbours 3 C at 1.37–1.51 Å
C ×8; neighbours 3 C at 1.39–1.44 Å
C ×8; neighbours 3 C at 1.40–1.43 Å
C ×8; neighbours 3 C at 1.39–1.44 Å
C ×8; neighbours 3 C at 1.40–1.53 Å
C ×8; neighbours 3 C at 1.38–1.43 Å
C ×8; neighbours 3 C at 1.36–1.51 Å
C ×8; neighbours 3 C at 1.36–1.52 Å
C ×8; neighbours 3 C at 1.38–1.43 Å
C ×8; neighbours 3 C at 1.40–1.46 Å
C ×8; neighbours 3 C at 1.51–1.53 Å, 1 Cl at 1.82 Å
C ×8; neighbours 3 C at 1.52 Å, 1 Cl at 1.81 Å
C ×8; neighbours 3 C at 1.37–1.53 Å
C ×8; neighbours 3 C at 1.36–1.51 Å
C ×8; neighbours 3 C at 1.37–1.53 Å
C ×8; neighbours 3 C at 1.36–1.52 Å
C ×8; neighbours 3 C at 1.38–1.53 Å
C ×8; neighbours 3 C at 1.50–1.53 Å, 1 Cl at 1.80 Å
C ×8; neighbours 3 C at 1.36–1.51 Å
C ×8; neighbours 3 C at 1.40–1.44 Å
C ×8; neighbours 3 C at 1.40–1.43 Å
C ×8; neighbours 3 C at 1.38–1.43 Å
C ×8; neighbours 3 C at 1.40–1.43 Å
C ×8; neighbours 3 C at 1.36–1.52 Å
C ×8; neighbours 3 C at 1.37–1.53 Å
C ×8; neighbours 3 C at 1.38–1.43 Å
C ×8; neighbours 3 C at 1.40–1.51 Å
Cl ×8; neighbours 1 C at 1.80 Å
Cl ×8; neighbours 1 C at 1.82 Å
Cl ×8; neighbours 1 C at 1.81 Å
Cl ×8; neighbours 1 C at 1.81 Å
Cl ×8; neighbours 1 C at 1.81 Å
Cl ×8; neighbours 1 C at 1.80 Å
Volume 299.2 Å³ per formula unit, formation energy 122 kcal/mol

---

Crystal structures (±0.05 eV/atom)

C4Cl5
Space group Pbca (No. 61), 144 atoms in the conventional cell
Cell: a = 9.474 Å, b = 16.258 Å, c = 18.351 Å
C ×8 at 0.6639 0.0338 0.3386; neighbours 1 C at 1.53 Å, 3 Cl at 1.78 Å
C ×8 at 0.5663 0.1411 0.2487; neighbours 2 C at 1.40 Å, 1 Cl at 1.72 Å
C ×8 at 0.6602 0.0526 0.1301; neighbours 2 C at 1.40 Å, 1 Cl at 1.71 Å
C ×8 at 0.6361 0.1372 0.1209; neighbours 3 C at 1.41–1.53 Å
C ×8 at 0.6322 0.0651 0.2617; neighbours 3 C at 1.41–1.53 Å
C ×8 at 0.6575 0.0168 0.1994; neighbours 2 C at 1.40 Å, 1 Cl at 1.72 Å
C ×8 at 0.5670 0.1766 0.1791; neighbours 2 C at 1.40 Å, 1 Cl at 1.72 Å
C ×8 at 0.6760 0.1818 0.0505; neighbours 1 C at 1.53 Å, 3 Cl at 1.77–1.78 Å
Cl ×8 at 0.9860 0.4809 0.3730; neighbours 1 C at 1.78 Å
Cl ×8 at 0.5366 0.3251 0.4869; neighbours 1 C at 1.77 Å
Cl ×8 at 0.6859 0.4679 0.3414; neighbours 1 C at 1.78 Å
Cl ×8 at 0.9702 0.2646 0.3337; neighbours 1 C at 1.72 Å
Cl ×8 at 0.8335 0.1424 0.0111; neighbours 1 C at 1.78 Å
Cl ×8 at 0.8224 0.4891 0.0560; neighbours 1 C at 1.71 Å
Cl ×8 at 0.7162 0.2874 0.0666; neighbours 1 C at 1.78 Å
Cl ×8 at 0.7109 0.1148 0.3992; neighbours 1 C at 1.78 Å
Cl ×8 at 0.9701 0.1898 0.1847; neighbours 1 C at 1.72 Å
Cl ×8 at 0.8326 0.4116 0.2048; neighbours 1 C at 1.72 Å
Volume 176.7 Å³ per formula unit, formation energy -0.065 eV/atom

---

KCoGaC4Cl3O4
Space group P2_1/c (No. 14), 56 atoms in the conventional cell
Cell: a = 11.719 Å, b = 8.883 Å, c = 11.216 Å, β = 106.67 °
K ×4 at 0.6261 0.3111 0.9164; neighbours 2 O at 2.86–2.99 Å, 6 Cl at 3.16–3.34 Å
Ga ×4 at 0.2917 0.0549 0.2556; neighbours 3 Cl at 2.22 Å, 1 Co at 2.37 Å
Co ×4 at 0.8777 0.6853 0.3674; neighbours 4 C at 1.78–1.80 Å, 1 Ga at 2.37 Å
C ×4 at 0.0626 0.3921 0.7486; neighbours 1 O at 1.14 Å, 1 Co at 1.78 Å
C ×4 at 0.2113 0.1477 0.6723; neighbours 1 O at 1.14 Å, 1 Co at 1.79 Å
C ×4 at 0.1557 0.4212 0.5115; neighbours 1 O at 1.14 Å, 1 Co at 1.79 Å
C ×4 at 0.9828 0.2332 0.5444; neighbours 1 O at 1.14 Å, 1 Co at 1.80 Å
Cl ×4 at 0.4453 0.4628 0.6774; neighbours 1 Ga at 2.22 Å, 2 K at 3.20–3.30 Å
Cl ×4 at 0.6316 0.8541 0.5536; neighbours 1 Ga at 2.22 Å, 2 K at 3.16–3.34 Å
Cl ×4 at 0.2568 0.8136 0.2897; neighbours 1 Ga at 2.24 Å, 2 K at 3.19–3.21 Å
O ×4 at 0.0212 0.0619 0.3219; neighbours 1 C at 1.14 Å
O ×4 at 0.7340 0.9604 0.3059; neighbours 1 C at 1.14 Å, 1 K at 2.86 Å
O ×4 at 0.1777 0.4866 0.4330; neighbours 1 C at 1.14 Å
O ×4 at 0.1080 0.6861 0.0081; neighbours 1 C at 1.14 Å, 1 K at 2.99 Å
Volume 279.6 Å³ per formula unit, formation energy -1.118 eV/atom

---

CoH12C2N2Cl4
Space group P2_1/c (No. 14), 84 atoms in the conventional cell
Cell: a = 7.572 Å, b = 12.378 Å, c = 10.787 Å, β = 96.41 °
Co ×4 at 0.2356 0.9373 0.7712; neighbours 4 Cl at 2.27–2.29 Å
H ×4 at 0.7765 0.7082 0.5486; neighbours 1 N at 1.02 Å
H ×4 at 0.7726 0.7767 0.4155; neighbours 1 N at 1.02 Å
H ×4 at 0.9247 0.8052 0.5333; neighbours 1 N at 1.03 Å
H ×4 at 0.2659 0.8263 0.0777; neighbours 1 N at 1.02 Å
H ×4 at 0.1814 0.9493 0.0897; neighbours 1 N at 1.03 Å
H ×4 at 0.3978 0.9298 0.1208; neighbours 1 N at 1.02 Å
H ×4 at 0.3046 0.3636 0.8412; neighbours 1 C at 1.09 Å
H ×4 at 0.3025 0.4405 0.9819; neighbours 1 C at 1.09 Å
H ×4 at 0.4637 0.3369 0.9715; neighbours 1 C at 1.08 Å
H ×4 at 0.3526 0.8192 0.2994; neighbours 1 C at 1.08 Å
H ×4 at 0.2592 0.9507 0.3105; neighbours 1 C at 1.08 Å
H ×4 at 0.1193 0.8398 0.2639; neighbours 1 C at 1.09 Å
C ×4 at 0.3281 0.3620 0.9424; neighbours 3 H at 1.08 Å, 1 N at 1.48 Å
C ×4 at 0.2502 0.8748 0.2605; neighbours 3 H at 1.08 Å, 1 N at 1.48 Å
N ×4 at 0.7944 0.7826 0.5106; neighbours 3 H at 1.02 Å, 1 C at 1.48 Å
N ×4 at 0.2759 0.8963 0.1286; neighbours 3 H at 1.02 Å, 1 C at 1.48 Å
Cl ×4 at 0.4889 0.8754 0.8798; neighbours 1 Co at 2.27 Å
Cl ×4 at 0.1970 0.8647 0.5752; neighbours 1 Co at 2.29 Å
Cl ×4 at 0.2746 0.1201 0.7681; neighbours 1 Co at 2.28 Å
Cl ×4 at 0.9935 0.8956 0.8678; neighbours 1 Co at 2.27 Å
Volume 251.2 Å³ per formula unit, formation energy -0.554 eV/atom

---

CoH14C2N10Cl2O6
Space group P2_1/c (No. 14), 70 atoms in the conventional cell
Cell: a = 7.758 Å, b = 12.916 Å, c = 7.877 Å, β = 120.00 °
Co ×2 at 0.0000 0.0000 0.0000; neighbours 4 N at 2.12 Å, 2 Cl at 2.47 Å
H ×4 at 0.1160 0.1866 0.1511; neighbours 1 N at 1.02 Å
H ×4 at 0.3044 0.1362 0.1433; neighbours 1 N at 1.02 Å
H ×4 at 0.2590 0.9443 0.6801; neighbours 1 N at 1.01 Å
H ×4 at 0.3677 0.1559 0.4735; neighbours 1 N at 1.03 Å
H ×4 at 0.4170 0.0499 0.7270; neighbours 1 N at 1.02 Å
H ×4 at 0.4099 0.7970 0.8965; neighbours 1 O at 0.97 Å
H ×4 at 0.3884 0.7222 0.7334; neighbours 1 O at 0.97 Å
C ×4 at 0.2264 0.0171 0.4390; neighbours 3 N at 1.32–1.36 Å
N ×4 at 0.1951 0.1198 0.1750; neighbours 2 H at 1.02 Å, 1 N at 1.41 Å, 1 Co at 2.12 Å
N ×4 at 0.2877 0.0978 0.3771; neighbours 1 H at 1.03 Å, 1 C at 1.34 Å, 1 N at 1.41 Å
N ×4 at 0.3028 0.0048 0.6299; neighbours 2 H at 1.01 Å, 1 C at 1.32 Å
N ×4 at 0.0910 0.9552 0.2936; neighbours 1 N at 1.35 Å, 1 C at 1.36 Å, 1 Co at 2.13 Å
N ×4 at 0.0220 0.8699 0.3390; neighbours 2 O at 1.23 Å, 1 N at 1.35 Å
Cl ×4 at 0.2827 0.9047 0.0126; neighbours 1 Co at 2.47 Å
O ×4 at 0.9023 0.8181 0.1977; neighbours 1 N at 1.23 Å
O ×4 at 0.0723 0.8452 0.5094; neighbours 1 N at 1.24 Å
O ×4 at 0.4861 0.7558 0.8539; neighbours 2 H at 0.97 Å
Volume 341.8 Å³ per formula unit, formation energy -0.355 eV/atom

---

CoH5CNCl2O2
Space group C2/c (No. 15), 48 atoms in the conventional cell
Cell: a = 7.765 Å, b = 11.142 Å, c = 6.811 Å, β = 107.75 °
Co ×4 at 0.5000 0.5000 0.5000; neighbours 2 O at 2.06 Å, 4 Cl at 2.45 Å
H ×4 at 0.5000 0.1739 0.7500; neighbours 1 C at 1.09 Å
H ×8 at 0.6100 0.1185 0.2692; neighbours 1 N at 1.02 Å
H ×8 at 0.5164 0.2261 0.3787; neighbours 1 N at 1.03 Å
C ×4 at 0.5000 0.2721 0.7500; neighbours 1 H at 1.09 Å, 2 O at 1.26 Å
N ×4 at 0.5000 0.1728 0.2500; neighbours 4 H at 1.02 Å
Cl ×8 at 0.7718 0.0453 0.6708; neighbours 2 Co at 2.45 Å
O ×8 at 0.5090 0.3224 0.5880; neighbours 1 C at 1.26 Å, 1 Co at 2.06 Å
Volume 140.3 Å³ per formula unit, formation energy -0.881 eV/atom

---

CoH18CN6ClO3
Space group P2_13 (No. 198), 120 atoms in the conventional cell
Cell: a = 9.855 Å
Co ×4 at 0.9870 0.9870 0.9870; neighbours 6 N at 1.96 Å
H ×12 at 0.5459 0.9557 0.7316; neighbours 1 N at 1.03 Å
H ×12 at 0.1224 0.7157 0.5335; neighbours 1 N at 1.02 Å
H ×12 at 0.5299 0.7888 0.6054; neighbours 1 N at 1.02 Å
H ×12 at 0.0824 0.7768 0.8874; neighbours 1 N at 1.02 Å
H ×12 at 0.9290 0.7384 0.9376; neighbours 1 N at 1.02 Å
H ×12 at 0.9496 0.5560 0.7495; neighbours 1 N at 1.03 Å
C ×4 at 0.7515 0.7515 0.7515; neighbours 3 O at 1.29 Å
N ×12 at 0.5324 0.8164 0.5060; neighbours 3 H at 1.02 Å, 1 Co at 1.96 Å
N ×12 at 0.0140 0.7917 0.9638; neighbours 3 H at 1.02 Å, 1 Co at 1.96 Å
Cl ×4 at 0.2665 0.7665 0.7335
O ×12 at 0.7965 0.6452 0.8130; neighbours 1 C at 1.29 Å
Volume 239.3 Å³ per formula unit, formation energy -0.613 eV/atom